# Crystal structures (computed, ±0.05 eV per atom)

CuVO4
Space group Imma (No. 74), 24 atoms in the conventional cell
Cell: a = 5.589 Å, b = 6.123 Å, c = 7.627 Å
V ×4 at 0.5000 0.2500 0.7904
Cu ×4 at 0.7500 0.2500 0.2500
O ×8 at 0.0000 0.5578 0.7671
O ×8 at 0.2602 0.7500 0.0819
Volume 65.2 Å³ per formula unit, formation energy -9.28 eV per formula unit

YC
Space group Pm-3m (No. 221), 2 atoms in the conventional cell
Cell: a = 3.086 Å
Y ×1 at 0.0000 0.0000 0.0000
C ×1 at 0.5000 0.5000 0.5000
Volume 29.4 Å³ per formula unit, formation energy 0.82 eV per formula unit

RbMg6FeO8
Space group P1 (No. 1), 16 atoms in the conventional cell
Cell: a = 3.287 Å, b = 5.447 Å, c = 12.687 Å, α = 90.92 °, β = 90.75 °, γ = 90.02 °
Rb ×1 at 0.4774 0.4664 0.9508
Mg ×1 at 0.0069 0.0851 0.5139
Mg ×1 at 0.5041 0.5734 0.4598
Mg ×1 at 0.4965 0.9176 0.2990
Mg ×1 at 0.5167 0.9171 0.7133
Mg ×1 at 0.9931 0.4314 0.2364
Mg ×1 at 0.0151 0.4383 0.6765
Fe ×1 at 0.9863 0.9237 0.0890
O ×1 at 0.9935 0.0595 0.2372
O ×1 at 0.0150 0.0716 0.6762
O ×1 at 0.4967 0.5522 0.3077
O ×1 at 0.5182 0.5762 0.7307
O ×1 at 0.4833 0.0052 0.0243
O ×1 at 0.5042 0.9425 0.4600
O ×1 at 0.9858 0.5953 0.1042
O ×1 at 0.0072 0.4444 0.5211
Volume 227.1 Å³ per formula unit, formation energy -40.95 eV per formula unit

* * *

# Crystal structure (±0.03 eV per atom)

Mn8NO16
Space group P-1 (No. 2), 25 atoms in the conventional cell
Cell: a = 5.702 Å, b = 7.026 Å, c = 7.027 Å, α = 87.64 °, β = 78.30 °, γ = 78.30 °
Mn ×2 at 0.0759 0.1810 0.5147
Mn ×2 at 0.5761 0.1810 0.5151
Mn ×2 at 0.6665 0.5150 0.8190
Mn ×2 at 0.1666 0.5147 0.8190
N ×1 at 0.5000 0.0000 0.0000
O ×2 at 0.4792 0.3786 0.7056
O ×2 at 0.9787 0.3787 0.7055
O ×2 at 0.1686 0.7056 0.6214
O ×2 at 0.6680 0.7055 0.6212
O ×2 at 0.1715 0.9519 0.3596
O ×2 at 0.6726 0.9519 0.3599
O ×2 at 0.1475 0.3595 0.0482
O ×2 at 0.6486 0.3599 0.0480
Volume 269.9 Å³ per formula unit, formation energy -38.50 eV per formula unit